Li3W polymorphs (calculated, from a machine-learned potential, ±7 meV/atom)

1) P2_1/m, 69.0 Å³ per formula unit, relative energy 0 meV/atom; a = 6.551 Å, b = 3.030 Å, c = 6.974 Å, β = 94.4 °
   Li (0.603, 0.250, 0.652): 9 Li at 2.80–3.03 Å, 3 W at 2.87–3.00 Å
   Li (0.158, 0.250, 0.619): 2 W at 2.87 Å, 9 Li at 2.90–3.03 Å
   Li (0.100, 0.250, 0.136): 8 Li at 2.69–3.03 Å, 4 W at 2.90–3.46 Å
   W (0.380, 0.750, 0.917): 4 W at 2.42–3.03 Å, 9 Li at 2.87–3.46 Å

2) I4/mmm, 64.2 Å³ per formula unit, relative energy 572 meV/atom; a = 3.797 Å, c = 8.901 Å
   Li (0.500, 0.000, 0.750): 8 Li at 2.69–2.93 Å, 4 W at 2.93 Å
   Li (0.500, 0.500, 0.000): 4 W at 2.69 Å, 8 Li at 2.93 Å
   W (0.000, 0.000, 0.000): 12 Li at 2.69–2.93 Å, 4 W at 3.80 Å